Relaxed crystal structures (computed, from a machine-learned potential, ±0.03 eV per atom)

LiCoSiO4
Space group P6_3 (No. 173), 42 atoms in the conventional cell
Cell: a = 8.586 Å, c = 8.070 Å
Li ×2 at 0.6667 0.3333 0.7518
Li ×2 at 0.6667 0.3333 0.2738
Li ×2 at 0.0000 0.0000 0.5900
Co ×6 at 0.6913 0.6554 0.9021
Si ×6 at 0.6881 0.6430 0.5177
O ×6 at 0.9125 0.7730 0.0068
O ×6 at 0.7331 0.5868 0.6965
O ×6 at 0.5260 0.4436 0.9933
O ×6 at 0.7850 0.5792 0.3801
Volume 85.9 Å³ per formula unit, formation energy -15.39 eV per formula unit
Same arrangement of atoms: LiMnPO4, LiFeSiO4

Li3Co2Si2O8
Space group P1 (No. 1), 15 atoms in the conventional cell
Cell: a = 4.903 Å, b = 5.233 Å, c = 6.461 Å, α = 91.17 °, β = 90.41 °, γ = 90.52 °
Li ×1 at 0.4941 0.1594 0.5047
Li ×1 at 0.4964 0.6572 0.2807
Li ×1 at 0.9955 0.8410 0.5081
Co ×1 at 0.5014 0.1862 0.9865
Co ×1 at 0.0031 0.8128 0.0050
Si ×1 at 0.0068 0.3210 0.2596
Si ×1 at 0.4808 0.6822 0.7401
O ×1 at 0.1142 0.1750 0.4529
O ×1 at 0.1247 0.1730 0.0461
O ×1 at 0.6683 0.3079 0.2325
O ×1 at 0.5617 0.3799 0.7645
O ×1 at 0.1007 0.6201 0.2471
O ×1 at 0.1574 0.7172 0.7495
O ×1 at 0.5986 0.8326 0.9602
O ×1 at 0.6065 0.8031 0.5370
Volume 165.7 Å³ per formula unit, formation energy -34.69 eV per formula unit

Li3Co2Si2O8
Space group P1 (No. 1), 15 atoms in the conventional cell
Cell: a = 5.142 Å, b = 5.155 Å, c = 6.328 Å, α = 89.80 °, β = 89.23 °, γ = 88.19 °
Li ×1 at 0.8070 0.8075 0.7496
Li ×1 at 0.6925 0.3207 0.4933
Li ×1 at 0.1881 0.1838 0.2487
Co ×1 at 0.8219 0.8132 0.2401
Co ×1 at 0.1799 0.1744 0.7585
Si ×1 at 0.6760 0.3300 0.9974
Si ×1 at 0.3217 0.6844 0.5046
O ×1 at 0.8127 0.2007 0.7805
O ×1 at 0.7979 0.2008 0.2110
O ×1 at 0.7204 0.6349 0.9930
O ×1 at 0.6374 0.7027 0.4989
O ×1 at 0.3674 0.2614 0.9883
O ×1 at 0.2764 0.3664 0.5183
O ×1 at 0.1947 0.8201 0.7163
O ×1 at 0.1906 0.8146 0.3014
Volume 167.6 Å³ per formula unit, formation energy -35.13 eV per formula unit